## LiCd2Al4O8 polymorphs (calculated, ±7 meV/atom)

1) F-43m, 163.7 Å³ per formula unit, relative energy 255 meV/atom; a = 8.684 Å
   Li: 4 O at 1.60 Å
   Al: 6 O at 1.90–2.13 Å
   Cd: 4 O at 2.16–2.21 Å
   O: 0 to 1 Li at 1.60 Å, 3 Al at 1.90–2.13 Å, 1 Cd at 2.16–2.21 Å

2) R-3m, 151.6 Å³ per formula unit, relative energy 0 meV/atom; a = 5.791 Å, c = 15.662 Å
   Li: 6 O at 2.20 Å
   Al: 6 O at 1.86–2.06 Å
   Cd: 4 O at 2.06–2.20 Å
   O: 3 Al at 1.86–2.06 Å, 1 Cd at 2.06–2.20 Å, 0 to 1 Li at 2.20 Å

3) Imm2, 157.8 Å³ per formula unit, relative energy 34 meV/atom; a = 5.733 Å, b = 6.032 Å, c = 9.126 Å
   Li: 4 O at 1.81–2.07 Å
   Al: 5 to 6 O at 1.84–2.13 Å
   Cd: 4 O at 2.09–2.24 Å
   O: 2 to 3 Al at 1.84–2.13 Å, 1 Cd at 2.09–2.24 Å, 0 to 1 Li at 1.81–2.07 Å